# Crystal structure (calculated, from a machine-learned potential, ±0.7 kcal/mol per atom)

Sr3Rh16O32
Space group P-1 (No. 2), 51 atoms in the conventional cell
Cell: a = 8.018 Å, b = 8.574 Å, c = 9.661 Å, α = 66.78 °, β = 72.38 °, γ = 77.45 °
Sr ×1 at 0.0000 0.0000 0.0000
Sr ×2 at 0.6792 0.6804 0.3198
Rh ×2 at 0.9426 0.2195 0.2468
Rh ×2 at 0.8800 0.1996 0.6223
Rh ×2 at 0.3705 0.0492 0.1291
Rh ×2 at 0.8059 0.5292 0.0062
Rh ×2 at 0.5549 0.2805 0.2568
Rh ×2 at 0.3050 0.0292 0.5058
Rh ×2 at 0.6226 0.2967 0.8816
Rh ×2 at 0.8698 0.5459 0.6323
O ×2 at 0.8683 0.1107 0.4723
O ×2 at 0.7548 0.0857 0.2619
O ×2 at 0.6342 0.0479 0.0274
O ×2 at 0.8855 0.2966 0.7788
O ×2 at 0.6208 0.1948 0.7276
O ×2 at 0.8691 0.4454 0.4773
O ×2 at 0.4938 0.1622 0.4905
O ×2 at 0.7450 0.4138 0.2397
O ×2 at 0.3811 0.1380 0.2799
O ×2 at 0.6310 0.3871 0.0314
O ×2 at 0.1126 0.0283 0.2128
O ×2 at 0.9944 0.6646 0.9892
O ×2 at 0.8797 0.6367 0.7810
O ×2 at 0.3639 0.2780 0.9600
O ×2 at 0.8601 0.7748 0.4632
O ×2 at 0.6131 0.5250 0.7143
Volume 578.1 Å³ per formula unit, formation energy -1385 kcal/mol

---

# Crystal structure (±3 kJ/mol per atom)

### Rb3SbBr6
Space group Fm-3m (No. 225), 40 atoms in the conventional cell
Cell: a = 11.798 Å
Rb ×8 at 0.2500 0.2500 0.2500
Rb ×4 at 0.5000 0.0000 0.5000
Sb ×4 at 0.5000 0.0000 0.0000
Br ×24 at 0.7337 0.0000 0.0000
Volume 410.5 Å³ per formula unit, formation energy -1339 kJ/mol
Same arrangement of atoms: K3LaCl6, Rb3ScBr6, K3ScF6, Cs3SbF6